Sr4MgMn2S2O6 polymorphs (computed, from a machine-learned potential, ±10 kJ/mol)

a) I4/mmm, 228.8 Å³ per formula unit, relative energy 122.7 kJ/mol
   Sr: 4 O at 2.82 Å, 5 S at 2.89–3.10 Å
   Sr: 8 O at 2.60 Å
   Mg: 4 O at 1.99 Å
   Mn: 4 O at 2.01 Å, 1 S at 2.38 Å
   S: 1 Mn at 2.38 Å, 5 Sr at 2.89–3.10 Å
   O: 2 Mn at 2.01 Å, 4 Sr at 2.61–2.82 Å
   O: 2 Mg at 1.99 Å, 4 Sr at 2.60 Å

b) P-4m2, 236.2 Å³ per formula unit, relative energy 0.0 kJ/mol
   Sr: 4 O at 2.51 Å, 4 S at 3.10 Å
   Sr: 9 O at 2.44–2.81 Å
   Mg: 4 S at 2.46 Å
   Mn: 5 O at 1.93–2.00 Å
   S: 2 Mg at 2.46 Å, 4 Sr at 3.10 Å
   O: 2 Mn at 1.93 Å, 4 Sr at 2.51–2.81 Å
   O: 2 Mn at 1.93 Å, 4 Sr at 2.52–2.80 Å
   O: 1 Mn at 2.00 Å, 5 Sr at 2.44–2.70 Å

Sr4MgMn3Cl2O8 polymorphs (±3 kcal/mol)

1) I-4m2, 295.4 Å³ per formula unit, relative energy 68.8 kcal/mol; a = 3.813 Å, c = 40.630 Å
   Sr: 4 to 12 O at 2.46–3.04 Å, 0 to 4 Cl at 3.04 Å
   Mn: 5 to 6 O at 1.91–1.96 Å
   Cl: 4 Sr at 3.04 Å
   O: 2 Mn at 1.91–1.96 Å, 4 Sr at 2.46–3.04 Å
2) P4mm, 264.9 Å³ per formula unit, relative energy 0.0 kcal/mol; a = 3.881 Å, c = 17.585 Å
   Sr: 4 to 12 O at 2.45–3.06 Å, 0 to 5 Cl at 2.90–3.56 Å
   Mg: 4 O at 1.94 Å, 1 Cl at 2.69 Å
   Mn: 5 to 6 O at 1.90–2.47 Å
   Cl: 5 Sr at 2.90–3.56 Å, 0 to 1 Mg at 2.69 Å
   O: 2 Mn at 1.90–2.47 Å, 2 to 4 Sr at 2.45–3.06 Å, 0 to 2 Mg at 1.94 Å

Sr4MgMn4O10 polymorphs (±12 kJ/mol)

A) P1, 260.2 Å³ per formula unit, energy above the lowest 100.1 kJ/mol; a = 5.674 Å, b = 5.841 Å, c = 8.715 Å, α = 71.5 °, β = 71.9 °, γ = 84.0 °
   Sr: 7 to 9 O at 2.39–3.37 Å
   Mg: 4 O at 1.90–2.02 Å
   Mn: 4 to 6 O at 1.90–2.50 Å
   O: 1 to 2 Mn at 1.90–2.50 Å, 2 to 4 Sr at 2.39–3.37 Å, 0 to 1 Mg at 1.90–2.02 Å

B) Cm, 247.8 Å³ per formula unit, energy above the lowest 0.0 kJ/mol; a = 7.535 Å, b = 17.029 Å, c = 5.384 Å, β = 134.2 °
   Sr: 9 O at 2.48–2.94 Å
   Mg: 4 O at 1.97–2.00 Å
   Mn: 4 to 5 O at 1.89–2.17 Å, 0 to 1 Mn at 2.59 Å
   O: 1 to 2 Mn at 1.89–2.17 Å, 2 to 4 Sr at 2.48–2.94 Å, 0 to 1 Mg at 1.97–2.00 Å

C) P1, 256.4 Å³ per formula unit, energy above the lowest 75.9 kJ/mol; a = 5.681 Å, b = 5.690 Å, c = 8.741 Å, α = 73.3 °, β = 71.6 °, γ = 81.9 °
   Sr: 8 to 9 O at 2.39–3.33 Å
   Mg: 5 O at 2.00–2.23 Å
   Mn: 4 to 6 O at 1.89–2.62 Å
   O: 1 to 2 Mn at 1.89–2.62 Å, 0 to 1 Mg at 2.00–2.23 Å, 2 to 4 Sr at 2.39–3.33 Å